# Crystal structures (computed, ±3 kJ/mol per atom)

### ZnBiF5
Space group P2_1/c (No. 14), 28 atoms in the conventional cell
Cell: a = 4.895 Å, b = 9.916 Å, c = 8.188 Å, β = 95.25 °
Zn ×4 at 0.5494 0.9898 0.6986
Bi ×4 at 0.0505 0.7569 0.8981
F ×4 at 0.4450 0.8724 0.8745
F ×4 at 0.3401 0.6033 0.0009
F ×4 at 0.1265 0.3686 0.8254
F ×4 at 0.2272 0.1053 0.7011
F ×4 at 0.2318 0.6554 0.7013
Volume 98.9 Å³ per formula unit, formation energy -1644 kJ/mol

---

### ZnBiF5
Space group P-1 (No. 2), 14 atoms in the conventional cell
Cell: a = 5.635 Å, b = 5.647 Å, c = 7.670 Å, α = 70.59 °, β = 70.54 °, γ = 73.01 °
Zn ×1 at 0.5000 0.0000 0.0000
Zn ×1 at 0.5000 0.0000 0.5000
Bi ×2 at 0.9510 0.5486 0.2505
F ×2 at 0.1959 0.3128 0.4511
F ×2 at 0.8106 0.6946 0.9511
F ×2 at 0.2588 0.7659 0.6120
F ×2 at 0.5942 0.9136 0.2480
F ×2 at 0.2647 0.7593 0.1203
Volume 106.2 Å³ per formula unit, formation energy -1642 kJ/mol